Crystal structures of KSb5O13 (computed, ±3 kcal/mol)

A) P2_1/m, 243.7 Å³ per formula unit, energy above the lowest 0.0 kcal/mol
   K: 7 O at 2.63–2.78 Å
   Sb: 6 O at 1.89–2.15 Å
   O: 2 to 3 Sb at 1.89–2.15 Å, 0 to 1 K at 2.63–2.78 Å

B) Cmcm, 243.7 Å³ per formula unit, energy above the lowest 0.0 kcal/mol
   K: 7 O at 2.63–2.78 Å
   Sb: 6 O at 1.89–2.15 Å
   O: 2 to 3 Sb at 1.89–2.15 Å, 0 to 1 K at 2.63–2.78 Å

Crystal structures of KSbF6 (±1.2 kcal/mol)

A) P4_2/mcm, 129.7 Å³ per formula unit, energy above the lowest 0.5 kcal/mol
   K: 8 F at 2.58–3.00 Å
   Sb: 6 F at 1.87 Å
   F: 1 Sb at 1.87 Å, 1 K at 2.58 Å
   F: 1 Sb at 1.88 Å, 2 K at 3.00 Å

B) Ia-3, 127.7 Å³ per formula unit, energy above the lowest 0.0 kcal/mol
   K: 6 F at 2.64 Å
   Sb: 6 F at 1.88 Å
   F: 1 Sb at 1.88 Å, 1 K at 2.64 Å

Crystal structures of KMg14SbO16 (±5 kcal/mol)

a) Pmm2, 326.5 Å³ per formula unit, relative energy 4.6 kcal/mol; a = 8.521 Å, b = 8.587 Å, c = 4.463 Å
   K: 6 O at 2.22–2.35 Å
   Mg: 6 O at 1.91–2.39 Å
   Sb: 5 O at 1.93–2.24 Å
   O: 4 to 6 Mg at 1.91–2.39 Å, 0 to 2 K at 2.22–2.35 Å, 0 to 1 Sb at 1.93–2.24 Å

b) P4mm, 325.0 Å³ per formula unit, relative energy 0.0 kcal/mol; a = 8.552 Å, c = 4.444 Å
   K: 6 O at 2.22–2.35 Å
   Mg: 6 O at 1.93–2.31 Å
   Sb: 5 O at 1.93–2.19 Å
   O: 4 to 6 Mg at 1.93–2.31 Å, 0 to 2 K at 2.22–2.35 Å, 0 to 1 Sb at 1.93–2.19 Å